Crystal structures (computed, ±3 kJ/mol per atom)

### Li7CoMn4O12
Space group P1 (No. 1), 24 atoms in the conventional cell
Cell: a = 4.929 Å, b = 4.937 Å, c = 9.674 Å, α = 86.17 °, β = 79.04 °, γ = 61.68 °
Li ×1 at 0.7385 0.0037 0.7269
Li ×1 at 0.5949 0.2976 0.2775
Li ×1 at 0.3945 0.7078 0.7218
Li ×1 at 0.0938 0.3340 0.7261
Li ×1 at 0.9096 0.6716 0.2741
Li ×1 at 0.2648 0.9878 0.2736
Li ×1 at 0.4988 0.0005 0.4999
Mn ×1 at 0.0010 0.9992 1.0000
Mn ×1 at 0.8323 0.3344 0.5003
Mn ×1 at 0.6700 0.6683 0.0006
Mn ×1 at 0.3321 0.3296 0.9994
Co ×1 at 0.1666 0.6678 0.4999
O ×1 at 0.0145 0.6966 0.8851
O ×1 at 0.8973 0.9950 0.3892
O ×1 at 0.7135 0.3206 0.8974
O ×1 at 0.3442 0.0220 0.8819
O ×1 at 0.1862 0.3503 0.3862
O ×1 at 0.5500 0.6347 0.3870
O ×1 at 0.4567 0.3622 0.6127
O ×1 at 0.2885 0.6773 0.1033
O ×1 at 0.0972 0.0141 0.6111
O ×1 at 0.8091 0.6479 0.6139
O ×1 at 0.6579 0.9759 0.1179
O ×1 at 0.9879 0.3013 0.1142
Volume 203.4 Å³ per formula unit, formation energy -4821 kJ/mol

---

### Li3CoMn2O6
Space group C2/m (No. 12), 48 atoms in the conventional cell
Cell: a = 9.624 Å, b = 8.563 Å, c = 5.164 Å, β = 97.25 °
Li ×4 at 0.2520 0.0000 0.2510
Li ×8 at 0.2438 0.1670 0.7268
Mn ×4 at 0.5000 0.1688 0.5000
Mn ×4 at 0.5000 0.6653 0.0000
Co ×2 at 0.5000 0.0000 0.0000
Co ×2 at 0.0000 0.0000 0.5000
O ×4 at 0.1157 0.0000 0.8889
O ×4 at 0.6139 0.0000 0.3918
O ×8 at 0.6185 0.6795 0.3827
O ×8 at 0.6074 0.1745 0.8435
Volume 105.6 Å³ per formula unit, formation energy -2345 kJ/mol

---

### Li7CoMn4O12
Space group P1 (No. 1), 24 atoms in the conventional cell
Cell: a = 2.886 Å, b = 4.998 Å, c = 14.145 Å, α = 88.42 °, β = 87.79 °, γ = 89.04 °
Li ×1 at 0.9957 0.3370 0.1715
Li ×1 at 0.5228 0.1656 0.3386
Li ×1 at 0.0327 0.0094 0.5090
Li ×1 at 0.5141 0.8337 0.6765
Li ×1 at 0.9817 0.6472 0.8159
Li ×1 at 0.4630 0.4956 0.9915
Li ×1 at 0.0128 0.3378 0.6743
Mn ×1 at 0.9610 0.9961 0.9940
Mn ×1 at 0.5343 0.4959 0.5089
Mn ×1 at 0.4800 0.8294 0.1648
Mn ×1 at 0.0278 0.6754 0.3364
Co ×1 at 0.4878 0.1675 0.8284
O ×1 at 0.4486 0.1359 0.0737
O ×1 at 0.0298 0.9872 0.2483
O ×1 at 0.5683 0.8216 0.4160
O ×1 at 0.0179 0.6510 0.5743
O ×1 at 0.4958 0.4798 0.7566
O ×1 at 0.9706 0.2979 0.9149
O ×1 at 0.4742 0.5174 0.2470
O ×1 at 0.0449 0.3686 0.4222
O ×1 at 0.5224 0.1945 0.5747
O ×1 at 0.0033 0.0163 0.7609
O ×1 at 0.4775 0.8565 0.9235
O ×1 at 0.9329 0.6826 0.0781
Volume 203.8 Å³ per formula unit, formation energy -4736 kJ/mol

---

### Li9Co5Mn2O16
Space group Pm (No. 6), 32 atoms in the conventional cell
Cell: a = 9.560 Å, b = 2.816 Å, c = 9.769 Å, β = 100.00 °
Li ×1 at 0.2511 0.0000 0.8627
Li ×1 at 0.7467 0.5000 0.8641
Li ×1 at 0.2186 0.5000 0.6073
Li ×1 at 0.7634 0.0000 0.6205
Li ×1 at 0.2306 0.0000 0.3838
Li ×1 at 0.7879 0.5000 0.3935
Li ×1 at 0.2460 0.5000 0.1295
Li ×1 at 0.7563 0.0000 0.1291
Li ×1 at 0.0020 0.0000 0.4995
Mn ×1 at 0.9997 0.0000 0.9988
Mn ×1 at 0.5048 0.0000 0.2529
Co ×1 at 0.5007 0.5000 0.0002
Co ×1 at 0.9988 0.5000 0.7446
Co ×1 at 0.4963 0.0000 0.7505
Co ×1 at 0.4986 0.5000 0.5026
Co ×1 at 0.0009 0.5000 0.2539
O ×1 at 0.1116 0.5000 0.9415
O ×1 at 0.6067 0.0000 0.9358
O ×1 at 0.1123 0.0000 0.6963
O ×1 at 0.6020 0.5000 0.6857
O ×1 at 0.1198 0.5000 0.4232
O ×1 at 0.6080 0.0000 0.4351
O ×1 at 0.1111 0.0000 0.1793
O ×1 at 0.6126 0.5000 0.1877
O ×1 at 0.3915 0.5000 0.8199
O ×1 at 0.8886 0.0000 0.8193
O ×1 at 0.3920 0.0000 0.5654
O ×1 at 0.8792 0.5000 0.5774
O ×1 at 0.3943 0.5000 0.3117
O ×1 at 0.8871 0.0000 0.3022
O ×1 at 0.3931 0.0000 0.0692
O ×1 at 0.8876 0.5000 0.0568
Volume 259.0 Å³ per formula unit, formation energy -5721 kJ/mol

---

### Li9Co5Mn2O16
Space group P-1 (No. 2), 32 atoms in the conventional cell
Cell: a = 5.607 Å, b = 5.610 Å, c = 9.922 Å, α = 90.08 °, β = 106.38 °, γ = 119.84 °
Li ×2 at 0.4910 0.7345 0.7312
Li ×2 at 0.0077 0.7506 0.2631
Li ×2 at 0.9772 0.7286 0.7337
Li ×2 at 0.4965 0.7412 0.2657
Li ×1 at 0.5000 0.5000 0.5000
Mn ×1 at 0.0000 0.0000 0.0000
Mn ×1 at 0.0000 0.0000 0.5000
Co ×1 at 0.5000 0.0000 0.5000
Co ×1 at 0.5000 0.0000 0.0000
Co ×1 at 0.0000 0.5000 0.0000
Co ×1 at 0.5000 0.5000 0.0000
Co ×1 at 0.0000 0.5000 0.5000
O ×2 at 0.7616 0.6323 0.8908
O ×2 at 0.2500 0.6364 0.3859
O ×2 at 0.2625 0.6317 0.8933
O ×2 at 0.7713 0.6401 0.3858
O ×2 at 0.7620 0.1296 0.8918
O ×2 at 0.2453 0.1138 0.3854
O ×2 at 0.2595 0.1297 0.8922
O ×2 at 0.7602 0.1294 0.3895
Volume 255.9 Å³ per formula unit, formation energy -5852 kJ/mol

---

### Li7CoMn4O12
Space group P1 (No. 1), 24 atoms in the conventional cell
Cell: a = 5.685 Å, b = 5.797 Å, c = 7.560 Å, α = 82.00 °, β = 67.96 °, γ = 60.68 °
Li ×1 at 0.4963 0.5211 0.9835
Li ×1 at 0.8305 0.1796 0.6607
Li ×1 at 0.1711 0.8117 0.3542
Li ×1 at 0.4971 0.0042 0.0015
Li ×1 at 0.8318 0.6658 0.6624
Li ×1 at 0.1688 0.3267 0.3362
Li ×1 at 0.3351 0.6691 0.6638
Mn ×1 at 0.0009 0.9978 0.9984
Mn ×1 at 0.3356 0.1628 0.6638
Mn ×1 at 0.6638 0.3370 0.3380
Mn ×1 at 0.9997 0.5100 0.9962
Co ×1 at 0.6687 0.8258 0.3363
O ×1 at 0.6117 0.1379 0.1815
O ×1 at 0.9262 0.8135 0.8553
O ×1 at 0.2762 0.4627 0.5068
O ×1 at 0.6018 0.6719 0.1615
O ×1 at 0.9330 0.3463 0.8267
O ×1 at 0.2707 0.0009 0.5010
O ×1 at 0.3878 0.8706 0.8280
O ×1 at 0.7406 0.5138 0.4808
O ×1 at 0.0573 0.1950 0.1516
O ×1 at 0.3927 0.3335 0.8362
O ×1 at 0.7320 0.9883 0.5089
O ×1 at 0.0709 0.6542 0.1669
Volume 201.0 Å³ per formula unit, formation energy -4865 kJ/mol